# Relaxed crystal structures (computed, machine-learned potential, ±0.05 eV per atom)

PrPd5
Space group P6_322 (No. 182), 12 atoms in the conventional cell
Cell: a = 4.979 Å, c = 9.266 Å
Pr ×2 at 0.3333 0.6667 0.7500; neighbours 18 Pd at 2.86–4.03 Å, 6 Pr at 4.98 Å
Pd ×6 at 0.3246 0.3246 0.5000; neighbours 10 Pd at 2.80–2.91 Å, 4 Pr at 2.86–4.03 Å
Pd ×2 at 0.3333 0.6667 0.2500; neighbours 9 Pd at 2.86 Å, 3 Pr at 2.87 Å
Pd ×2 at 0.0000 0.0000 0.2500; neighbours 9 Pd at 2.82–2.87 Å, 3 Pr at 2.87 Å
Volume 99.5 Å³ per formula unit, formation energy -3.23 eV per formula unit

Pd3PrS4
Space group Pm-3n (No. 223), 16 atoms in the conventional cell
Cell: a = 6.667 Å
Pr ×2 at 0.5000 0.5000 0.5000; neighbours 8 S at 2.89 Å
Pd ×6 at 0.5000 0.0000 0.7500; neighbours 4 S at 2.36 Å
S ×8 at 0.7500 0.2500 0.7500; neighbours 3 Pd at 2.36 Å, 2 Pr at 2.89 Å
Volume 148.2 Å³ per formula unit, formation energy -8.54 eV per formula unit
Same arrangement of atoms: Pd3LaS4, SrPt3O4, CdPd3O4, Pd3ErS4

Pr2PdSb3
Space group P1 (No. 1), 6 atoms in the conventional cell
Cell: a = 4.267 Å, b = 4.331 Å, c = 9.386 Å, α = 89.84 °, β = 77.72 °, γ = 89.98 °
Pr ×1 at 0.1210 0.5818 0.2194; neighbours 6 Sb at 3.18–3.21 Å, 2 Pd at 3.35–3.37 Å, 6 Pr at 4.27–4.66 Å
Pr ×1 at 0.8802 0.5848 0.7818; neighbours 8 Sb at 3.18–4.25 Å, 2 Pd at 3.36–3.38 Å, 6 Pr at 4.27–4.66 Å
Sb ×1 at 0.4274 0.0857 0.6727; neighbours 2 Pd at 2.63–2.68 Å, 2 Sb at 3.14–3.17 Å, 4 Pr at 3.19–3.21 Å
Sb ×1 at 0.5743 0.0810 0.3267; neighbours 2 Pd at 2.63–2.69 Å, 2 Sb at 3.16–3.17 Å, 4 Pr at 3.18–3.21 Å
Sb ×1 at 0.4964 0.0833 0.9995; neighbours 2 Sb at 3.14 Å, 6 Pr at 3.18–4.25 Å
Pd ×1 at 0.0008 0.0834 0.5000; neighbours 4 Sb at 2.63–2.69 Å, 4 Pr at 3.35–3.38 Å
Volume 169.5 Å³ per formula unit, formation energy -5.68 eV per formula unit

PrPdSb2
Space group P4/nmm (No. 129), 8 atoms in the conventional cell, origin choice 2
Cell: a = 4.407 Å, c = 9.817 Å
Pr ×2 at 0.7500 0.7500 0.7518; neighbours 9 Sb at 3.25–3.96 Å, 4 Pd at 3.29 Å, 4 Pr at 4.41 Å
Sb ×2 at 0.7500 0.7500 0.1548; neighbours 4 Pd at 2.68 Å, 5 Pr at 3.25–3.96 Å
Sb ×2 at 0.7500 0.2500 0.5000; neighbours 4 Sb at 3.12 Å, 4 Pr at 3.31 Å
Pd ×2 at 0.7500 0.2500 0.0000; neighbours 4 Sb at 2.68 Å, 4 Pd at 3.12 Å, 4 Pr at 3.29 Å
Volume 95.3 Å³ per formula unit, formation energy -4.03 eV per formula unit
Same arrangement of atoms: PrAuBi2, SmAuBi2, NdPdSb2, LaAuBi2